## Crystal structures (calculated, ±3 kJ/mol per atom)

CsLu2Cl7
Space group Pnma (No. 62), 40 atoms in the conventional cell
Cell: a = 13.166 Å, b = 6.827 Å, c = 12.374 Å
Cs ×4 at 0.5396 0.7500 0.7955; neighbours 12 Cl at 3.50–4.07 Å
Lu ×4 at 0.7425 0.7500 0.4492; neighbours 7 Cl at 2.64–2.73 Å
Lu ×4 at 0.7511 0.7500 0.1458; neighbours 7 Cl at 2.62–2.68 Å
Cl ×8 at 0.6817 0.5074 0.2964; neighbours 2 Lu at 2.64–2.65 Å, 2 Cs at 3.59–4.07 Å
Cl ×8 at 0.6246 0.5092 0.5627; neighbours 2 Lu at 2.62–2.66 Å, 1 Cs at 3.50 Å
Cl ×8 at 0.6316 0.5101 0.0317; neighbours 2 Lu at 2.64–2.67 Å, 2 Cs at 3.56–3.58 Å
Cl ×4 at 0.8947 0.7500 0.2998; neighbours 2 Lu at 2.68–2.73 Å, 2 Cs at 3.52 Å
Volume 278.1 Å³ per formula unit, formation energy -2496 kJ/mol

Cs2NaLuCl6
Space group Fm-3m (No. 225), 40 atoms in the conventional cell
Cell: a = 10.544 Å
Cs ×8 at 0.2500 0.2500 0.7500; neighbours 12 Cl at 3.73 Å
Na ×4 at 0.0000 0.0000 0.5000; neighbours 6 Cl at 2.71 Å
Lu ×4 at 0.5000 0.0000 0.5000; neighbours 6 Cl at 2.56 Å
Cl ×24 at 0.7432 0.0000 0.5000; neighbours 1 Lu at 2.56 Å, 1 Na at 2.71 Å, 4 Cs at 3.73 Å
Volume 293.0 Å³ per formula unit, formation energy -2404 kJ/mol
Same arrangement of atoms: Cs2KBiF6, Sr2TiSbO6, Cs2NaTmCl6, Sr2HfZrO6

Cs2RbLuCl6
Space group Fm-3m (No. 225), 40 atoms in the conventional cell
Cell: a = 11.185 Å
Cs ×8 at 0.2500 0.7500 0.7500; neighbours 12 Cl at 3.96 Å
Rb ×4 at 0.0000 0.0000 0.0000; neighbours 6 Cl at 3.03 Å
Lu ×4 at 0.0000 0.0000 0.5000; neighbours 6 Cl at 2.56 Å
Cl ×24 at 0.7289 0.0000 0.0000; neighbours 1 Lu at 2.56 Å, 1 Rb at 3.03 Å, 4 Cs at 3.96 Å
Volume 349.8 Å³ per formula unit, formation energy -2381 kJ/mol
Same arrangement of atoms: K2TlAsBr6, Cs2RbPrCl6, Ba2PrNbO6, K2AgYF6

CsMgCl3
Space group P6_3/mmc (No. 194), 10 atoms in the conventional cell
Cell: a = 7.166 Å, c = 6.107 Å
Cs ×2 at 0.3333 0.6667 0.7500; neighbours 12 Cl at 3.58–3.75 Å
Mg ×2 at 0.0000 0.0000 0.0000; neighbours 6 Cl at 2.48 Å
Cl ×6 at 0.8423 0.6846 0.7500; neighbours 2 Mg at 2.48 Å, 4 Cs at 3.58–3.75 Å
Volume 135.8 Å³ per formula unit, formation energy -1126 kJ/mol
Same arrangement of atoms: CsVBr3, BaNiO3, RbVCl3, RbFeCl3

Cs3MnCl5
Space group I4/mcm (No. 140), 36 atoms in the conventional cell
Cell: a = 9.042 Å, c = 14.803 Å
Cs ×4 at 0.0000 0.0000 0.2500; neighbours 10 Cl at 3.70–3.73 Å
Cs ×8 at 0.6597 0.1597 0.5000; neighbours 8 Cl at 3.37–3.60 Å
Mn ×4 at 0.0000 0.5000 0.2500; neighbours 4 Cl at 2.35 Å
Cl ×4 at 0.0000 0.0000 0.0000; neighbours 6 Cs at 3.40–3.70 Å
Cl ×16 at 0.6470 0.1470 0.1546; neighbours 1 Mn at 2.35 Å, 5 Cs at 3.37–3.73 Å
Volume 302.6 Å³ per formula unit, formation energy -1865 kJ/mol
Same arrangement of atoms: Rb3CoCl5, Cs3FeBr5, Cs3ZnCl5, Cs3MgH5

Cs2MnCl6
Space group Fm-3m (No. 225), 36 atoms in the conventional cell
Cell: a = 10.040 Å
Cs ×8 at 0.2500 0.7500 0.7500; neighbours 12 Cl at 3.56 Å
Mn ×4 at 0.5000 0.5000 0.0000; neighbours 6 Cl at 2.28 Å
Cl ×24 at 0.7272 0.5000 0.0000; neighbours 1 Mn at 2.28 Å, 4 Cs at 3.56 Å
Volume 253.0 Å³ per formula unit, formation energy -1498 kJ/mol
Same arrangement of atoms: Ca2OsH6, Rb2GeF6, Cs2MoBr6, K2TcCl6

CsMnCl3
Space group R-3m (No. 166), 45 atoms in the conventional cell
Cell: a = 7.221 Å, c = 27.147 Å
Cs ×6 at 0.0000 0.0000 0.7805; neighbours 12 Cl at 3.61–3.73 Å
Cs ×3 at 0.0000 0.0000 0.0000; neighbours 12 Cl at 3.61–3.69 Å
Mn ×6 at 0.6667 0.3333 0.9488; neighbours 6 Cl at 2.51–2.55 Å
Mn ×3 at 0.6667 0.3333 0.8333; neighbours 6 Cl at 2.52 Å
Cl ×18 at 0.5074 0.0147 0.7762; neighbours 2 Mn at 2.52–2.55 Å, 4 Cs at 3.61–3.69 Å
Cl ×9 at 0.5000 0.0000 0.0000; neighbours 2 Mn at 2.51 Å, 4 Cs at 3.61–3.73 Å
Volume 136.2 Å³ per formula unit, formation energy -981 kJ/mol
Same arrangement of atoms: CsNiF3, CsCoF3

CsMnCl3O2
Space group Pcca (No. 54), 28 atoms in the conventional cell
Cell: a = 8.923 Å, b = 6.878 Å, c = 11.518 Å
Cs ×4 at 0.2500 0.5000 0.1151; neighbours 4 O at 3.32–3.43 Å, 8 Cl at 3.45–3.71 Å
Mn ×4 at 0.0000 0.9509 0.2500; neighbours 2 O at 1.99 Å, 4 Cl at 2.26–2.57 Å
Cl ×4 at 0.2500 0.0000 0.1426; neighbours 2 Mn at 2.57 Å, 2 Cs at 3.45 Å
Cl ×8 at 0.0966 0.7376 0.3792; neighbours 1 Mn at 2.26 Å, 3 Cs at 3.45–3.71 Å
O ×8 at 0.0345 0.2250 0.2988; neighbours 1 O at 1.28 Å, 1 Mn at 1.99 Å, 2 Cs at 3.32–3.43 Å
Volume 176.7 Å³ per formula unit, formation energy -886 kJ/mol

* * *

## Crystal structures (±0.7 kcal/mol per atom)

Cs2MnV2Cl2O6
Space group Cm (No. 8), 26 atoms in the conventional cell
Cell: a = 5.592 Å, b = 17.775 Å, c = 5.219 Å, β = 91.34 °
Cs ×4 at 0.4836 0.8725 0.8740
Mn ×2 at 0.4908 0.5000 0.4120
V ×4 at 0.4927 0.7004 0.3561
Cl ×2 at 0.5062 0.5000 0.9272
Cl ×2 at 0.0450 0.5000 0.3905
O ×4 at 0.4858 0.7024 0.0453
O ×4 at 0.7103 0.7678 0.4708
O ×4 at 0.0568 0.8870 0.4554
Volume 259.3 Å³ per formula unit, formation energy -702 kcal/mol

CsMn2V2ClO7
Space group Pma2 (No. 28), 26 atoms in the conventional cell
Cell: a = 14.898 Å, b = 5.503 Å, c = 5.271 Å
Cs ×2 at 0.2500 0.4603 0.8912
Mn ×2 at 0.0000 0.0000 0.9258
Mn ×2 at 0.5000 0.5000 0.3125
V ×4 at 0.1374 0.9847 0.3998
Cl ×2 at 0.0000 0.5000 0.7896
O ×2 at 0.7500 0.9143 0.3444
O ×4 at 0.8849 0.0017 0.7113
O ×4 at 0.6219 0.2998 0.2953
O ×4 at 0.5679 0.8238 0.2322
Volume 216.1 Å³ per formula unit, formation energy -700 kcal/mol

CsMnZr6Cl14
Space group Cmce (No. 64), 88 atoms in the conventional cell
Cell: a = 14.329 Å, b = 12.811 Å, c = 11.864 Å
Cs ×4 at 0.5000 0.5000 0.5000
Zr ×8 at 0.5000 0.3482 0.8850
Zr ×16 at 0.8784 0.5758 0.6168
Mn ×4 at 0.5000 0.0000 0.5000
Cl ×16 at 0.3764 0.2464 0.5031
Cl ×8 at 0.7464 0.5000 0.5000
Cl ×8 at 0.7500 0.6603 0.7500
Cl ×8 at 0.5000 0.1619 0.7548
Cl ×16 at 0.3757 0.4177 0.7496
Volume 544.5 Å³ per formula unit, formation energy -980 kcal/mol

CsMo3Cl7
Space group P31c (No. 159), 44 atoms in the conventional cell
Cell: a = 9.719 Å, c = 14.032 Å
Cs ×2 at 0.0000 0.0000 0.9665
Cs ×2 at 0.6667 0.3333 0.7136
Mo ×6 at 0.4878 0.6660 0.7890
Mo ×6 at 0.4870 0.8224 0.6383
Cl ×6 at 0.6292 0.6722 0.6404
Cl ×6 at 0.9584 0.3063 0.8796
Cl ×2 at 0.6667 0.3333 0.0002
Cl ×2 at 0.6667 0.3333 0.4270
Cl ×6 at 0.6279 0.9582 0.7869
Cl ×6 at 0.6919 0.0430 0.5477
Volume 287.0 Å³ per formula unit, formation energy -335 kcal/mol

Cs2MoNCl4O2
Space group P2_1/m (No. 11), 20 atoms in the conventional cell
Cell: a = 7.172 Å, b = 8.422 Å, c = 9.029 Å, β = 111.20 °
Cs ×2 at 0.2240 0.2500 0.9539
Cs ×2 at 0.5251 0.2500 0.5433
Mo ×2 at 0.8988 0.2500 0.2863
N ×2 at 0.7772 0.2500 0.0368
Cl ×4 at 0.1268 0.4528 0.2636
Cl ×4 at 0.3572 0.5477 0.7457
O ×2 at 0.6605 0.2500 0.9040
O ×2 at 0.9697 0.2500 0.4866
Volume 254.2 Å³ per formula unit, formation energy -321 kcal/mol

CsTcNClO4
Space group P2_12_12_1 (No. 19), 32 atoms in the conventional cell
Cell: a = 6.250 Å, b = 8.450 Å, c = 11.288 Å
Cs ×4 at 0.2831 0.8860 0.1735
Tc ×4 at 0.2078 0.4216 0.0567
N ×4 at 0.5078 0.4763 0.5802
Cl ×4 at 0.7864 0.7779 0.2651
O ×4 at 0.1741 0.3469 0.8951
O ×4 at 0.1042 0.2292 0.9792
O ×4 at 0.0897 0.4173 0.5042
O ×4 at 0.4337 0.5483 0.1280
Volume 149.0 Å³ per formula unit, formation energy -140 kcal/mol